## Relaxed crystal structures (calculated, from a machine-learned potential, ±5 kJ/mol per atom)

Cr2VS4
Space group C2/m (No. 12), 14 atoms in the conventional cell
Cell: a = 12.610 Å, b = 3.417 Å, c = 6.013 Å, β = 117.89 °
V ×2 at 0.0000 0.0000 0.5000; neighbours 6 S at 2.44–2.47 Å
Cr ×4 at 0.7572 0.5000 0.7738; neighbours 6 S at 2.35–2.46 Å
S ×4 at 0.6252 0.5000 0.9552; neighbours 3 Cr at 2.35–2.38 Å, 1 V at 2.44 Å
S ×4 at 0.8664 0.5000 0.5313; neighbours 3 Cr at 2.43–2.46 Å, 2 V at 2.47 Å
Volume 114.5 Å³ per formula unit, formation energy −678 kJ/mol

---

YCr2S4
Space group C2/c (No. 15), 28 atoms in the conventional cell
Cell: a = 10.260 Å, b = 10.067 Å, c = 7.238 Å, β = 130.64 °
Y ×4 at 0.2500 0.2500 0.5000; neighbours 6 S at 2.66–2.71 Å
Cr ×4 at 0.5000 0.5000 0.5000; neighbours 6 S at 2.44 Å
Cr ×4 at 0.2500 0.2500 0.0000; neighbours 6 S at 2.42–2.80 Å
S ×8 at 0.2882 0.5121 0.5532; neighbours 3 Cr at 2.42–2.46 Å, 1 Y at 2.66 Å
S ×8 at 0.9857 0.2435 0.4928; neighbours 3 Cr at 2.45–2.80 Å, 2 Y at 2.68–2.71 Å
Volume 141.8 Å³ per formula unit, formation energy −937 kJ/mol

---

YCr2S4
Space group I4_1/amd (No. 141), 28 atoms in the conventional cell, origin choice 2
Cell: a = 7.430 Å, c = 10.589 Å
Y ×4 at 0.0000 0.2500 0.3750; neighbours 4 S at 2.57 Å
Cr ×8 at 0.0000 0.5000 0.0000; neighbours 6 S at 2.47 Å
S ×16 at 0.5000 0.5313 0.2668; neighbours 3 Cr at 2.47 Å, 1 Y at 2.57 Å
Volume 146.2 Å³ per formula unit, formation energy −820 kJ/mol
Same arrangement of atoms: Cr2VO4, CaTi2S4, NiCr2O4, YTi2S4

---

Y3CrS6
Space group Pnnm (No. 58), 40 atoms in the conventional cell
Cell: a = 13.197 Å, b = 15.834 Å, c = 3.746 Å
Y ×4 at 0.5500 0.2797 0.0000; neighbours 8 S at 2.76–2.90 Å
Y ×4 at 0.7573 0.0983 0.0000; neighbours 9 S at 2.74–3.63 Å
Y ×4 at 0.3191 0.1478 0.0000; neighbours 7 S at 2.69–2.83 Å
Cr ×2 at 0.0000 0.5000 0.0000; neighbours 6 S at 2.41–2.45 Å
Cr ×2 at 0.0000 0.0000 0.0000; neighbours 6 S at 2.33–2.47 Å
S ×4 at 0.1213 0.1073 0.0000; neighbours 1 Cr at 2.33 Å, 4 Y at 2.69–3.63 Å
S ×4 at 0.1884 0.2896 0.0000; neighbours 5 Y at 2.74–2.84 Å
S ×4 at 0.1807 0.5202 0.0000; neighbours 1 Cr at 2.41 Å, 4 Y at 2.75–2.84 Å
S ×4 at 0.5225 0.0980 0.0000; neighbours 2 Cr at 2.45 Å, 3 Y at 2.80–3.10 Å
S ×4 at 0.1035 0.7540 0.0000; neighbours 5 Y at 2.72–2.97 Å
S ×4 at 0.4177 0.4244 0.0000; neighbours 2 Cr at 2.47 Å, 3 Y at 2.85–2.88 Å
Volume 195.7 Å³ per formula unit, formation energy −1996 kJ/mol

---

Yb4CrS7
Space group Cm (No. 8), 24 atoms in the conventional cell
Cell: a = 12.164 Å, b = 3.704 Å, c = 11.274 Å, β = 105.71 °
Yb ×2 at 0.3119 0.0000 0.2118; neighbours 8 S at 2.67–3.20 Å
Yb ×2 at 0.1994 0.5000 0.8095; neighbours 7 S at 2.66–2.91 Å
Yb ×2 at 0.0072 0.0000 0.0055; neighbours 6 S at 2.63–2.65 Å
Yb ×2 at 0.3837 0.5000 0.5701; neighbours 6 S at 2.61–2.70 Å
Cr ×2 at 0.1101 0.0000 0.4223; neighbours 6 S at 2.38–2.50 Å
S ×2 at 0.2475 0.0000 0.6319; neighbours 1 Cr at 2.50 Å, 4 Yb at 2.70–2.90 Å
S ×2 at 0.2196 0.5000 0.3606; neighbours 2 Cr at 2.49 Å, 3 Yb at 2.65–2.92 Å
S ×2 at 0.1686 0.5000 0.0563; neighbours 5 Yb at 2.65–2.91 Å
S ×2 at 0.3465 0.0000 0.9473; neighbours 5 Yb at 2.64–3.12 Å
S ×2 at 0.4733 0.5000 0.2262; neighbours 1 Cr at 2.38 Å, 3 Yb at 2.63–2.67 Å
S ×2 at 0.0373 0.0000 0.7829; neighbours 4 Yb at 2.61–2.66 Å
S ×2 at 0.4951 0.0000 0.4756; neighbours 2 Cr at 2.49 Å, 3 Yb at 2.68–3.20 Å
Volume 244.5 Å³ per formula unit, formation energy −2156 kJ/mol

---

ZnCr2S4
Space group Imma (No. 74), 28 atoms in the conventional cell
Cell: a = 7.031 Å, b = 7.102 Å, c = 9.602 Å
Zn ×4 at 0.5000 0.5000 0.0000; neighbours 6 S at 2.40–2.58 Å
Cr ×4 at 0.2500 0.7500 0.7500; neighbours 6 S at 2.39 Å
Cr ×4 at 0.0000 0.5000 0.0000; neighbours 6 S at 2.41 Å
S ×8 at 0.0000 0.9805 0.7493; neighbours 1 Zn at 2.40 Å, 3 Cr at 2.40 Å
S ×8 at 0.7348 0.2500 0.4984; neighbours 3 Cr at 2.39–2.42 Å, 2 Zn at 2.58 Å
Volume 119.9 Å³ per formula unit, formation energy −566 kJ/mol

---

CrZrS4
Space group Imma (No. 74), 24 atoms in the conventional cell
Cell: a = 6.840 Å, b = 7.261 Å, c = 9.642 Å
Zr ×4 at 0.0000 0.0000 0.5000; neighbours 6 S at 2.52–2.54 Å
Cr ×4 at 0.7500 0.7500 0.2500; neighbours 6 S at 2.38–2.40 Å
S ×8 at 0.2594 0.7500 0.4990; neighbours 1 Cr at 2.40 Å, 2 Zr at 2.54 Å
S ×8 at 0.5000 0.5230 0.2609; neighbours 2 Cr at 2.38 Å, 1 Zr at 2.52 Å
Volume 119.7 Å³ per formula unit, formation energy −641 kJ/mol

---

CrSb2
Space group Pnnm (No. 58), 6 atoms in the conventional cell
Cell: a = 5.981 Å, b = 6.849 Å, c = 3.263 Å
Cr ×2 at 0.0000 0.0000 0.5000; neighbours 6 Sb at 2.69–2.71 Å, 2 Cr at 3.26 Å
Sb ×4 at 0.8208 0.6364 0.5000; neighbours 3 Cr at 2.69–2.71 Å, 3 Sb at 2.84–3.26 Å
Volume 66.8 Å³ per formula unit, formation energy −14 kJ/mol


## Relaxed crystal structures (±1.2 kcal/mol per atom)

### CrSb2
Space group I4/mcm (No. 140), 12 atoms in the conventional cell
Cell: a = 6.461 Å, c = 5.722 Å
Cr ×4 at 0.5000 0.5000 0.2500; neighbours 8 Sb at 2.82 Å, 2 Cr at 2.86 Å
Sb ×8 at 0.1575 0.6575 0.0000; neighbours 4 Cr at 2.82 Å, 3 Sb at 2.88–3.32 Å
Volume 59.7 Å³ per formula unit, formation energy 5 kcal/mol

### CrSb
Space group P6_3/mmc (No. 194), 4 atoms in the conventional cell
Cell: a = 4.036 Å, c = 5.685 Å
Cr ×2 at 0.0000 0.0000 0.0000; neighbours 6 Sb at 2.73 Å, 2 Cr at 2.84 Å
Sb ×2 at 0.6667 0.3333 0.2500; neighbours 6 Cr at 2.73 Å
Volume 40.1 Å³ per formula unit, formation energy −1 kcal/mol

### Cr2SbTe
Space group P-6m2 (No. 187), 4 atoms in the conventional cell
Cell: a = 4.015 Å, c = 6.065 Å
Cr ×2 at 0.6667 0.3333 0.7454; neighbours 3 Sb at 2.75 Å, 3 Te at 2.79 Å, 2 Cr at 2.98–3.09 Å
Sb ×1 at 0.3333 0.6667 0.5000; neighbours 6 Cr at 2.75 Å
Te ×1 at 0.0000 0.0000 0.0000; neighbours 6 Cr at 2.79 Å
Volume 84.6 Å³ per formula unit, formation energy −10 kcal/mol

### Zr10CrSb5
Space group I422 (No. 97), 32 atoms in the conventional cell
Cell: a = 11.071 Å, c = 5.536 Å
Zr ×16 at 0.7155 0.5766 0.7413; neighbours 1 Cr at 2.86 Å, 5 Sb at 2.91–3.26 Å, 9 Zr at 3.17–3.60 Å
Zr ×4 at 0.0000 0.5000 0.5000; neighbours 10 Zr at 2.77–3.56 Å, 4 Sb at 2.90 Å
Cr ×2 at 0.5000 0.5000 0.5000; neighbours 2 Sb at 2.77 Å, 8 Zr at 2.86 Å
Sb ×8 at 0.1631 0.6631 0.7500; neighbours 10 Zr at 2.90–3.26 Å
Sb ×2 at 0.5000 0.5000 0.0000; neighbours 2 Cr at 2.77 Å, 8 Zr at 2.91 Å
Volume 339.3 Å³ per formula unit, formation energy −268 kcal/mol

### Sc2CrTl
Space group Pmm2 (No. 25), 4 atoms in the conventional cell
Cell: a = 3.331 Å, b = 4.880 Å, c = 5.108 Å
Sc ×1 at 0.5000 0.0000 0.0815; neighbours 4 Tl at 2.97–3.13 Å, 4 Cr at 3.00 Å, 6 Sc at 3.22–3.87 Å
Sc ×1 at 0.5000 0.5000 0.6689; neighbours 4 Cr at 2.98–3.12 Å, 4 Tl at 3.00 Å, 6 Sc at 3.22–3.87 Å
Tl ×1 at 0.0000 0.0000 0.5636; neighbours 8 Sc at 2.97–3.13 Å, 2 Cr at 3.11 Å, 2 Tl at 3.33 Å
Cr ×1 at 0.0000 0.5000 0.1860; neighbours 8 Sc at 2.98–3.12 Å, 2 Tl at 3.11 Å, 2 Cr at 3.33 Å
Volume 83.0 Å³ per formula unit, formation energy −6 kcal/mol

### Cr5Se8
Space group C2/m (No. 12), 26 atoms in the conventional cell
Cell: a = 11.425 Å, b = 7.177 Å, c = 8.350 Å, β = 131.96 °
Cr ×2 at 0.5000 0.5000 0.0000; neighbours 6 Se at 2.51–2.53 Å
Cr ×4 at 0.2301 0.5000 0.9883; neighbours 6 Se at 2.45–2.57 Å
Cr ×4 at 0.0000 0.7287 0.5000; neighbours 6 Se at 2.46–2.56 Å
Se ×4 at 0.5250 0.5000 0.3249; neighbours 4 Cr at 2.53–2.57 Å
Se ×4 at 0.5509 0.0000 0.3336; neighbours 3 Cr at 2.45 Å
Se ×8 at 0.7108 0.2565 0.1715; neighbours 4 Cr at 2.50–2.55 Å
Volume 254.6 Å³ per formula unit, formation energy −206 kcal/mol